# Relaxed crystal structures (calculated, ±0.05 eV/atom)

### Cs2Li3F5
Space group Amm2 (No. 38), 20 atoms in the conventional cell
Cell: a = 3.952 Å, b = 4.045 Å, c = 19.837 Å
Cs ×2 at 0.5000 0.0000 0.2683; neighbours 9 F at 2.84–3.53 Å
Cs ×2 at 0.0000 0.5000 0.1217; neighbours 7 F at 2.84–3.15 Å
Li ×2 at 0.5000 0.0000 0.4231; neighbours 5 F at 1.77–2.09 Å
Li ×2 at 0.5000 0.0000 0.0135; neighbours 4 F at 1.89–2.02 Å
Li ×2 at 0.0000 0.5000 0.3770; neighbours 5 F at 1.91–2.11 Å
F ×2 at 0.5000 0.5000 0.4142; neighbours 5 Li at 1.97–2.11 Å, 2 Cs at 3.53 Å
F ×2 at 0.5000 0.0000 0.1088; neighbours 1 Li at 1.89 Å, 5 Cs at 2.84–3.16 Å
F ×2 at 0.0000 0.5000 0.2808; neighbours 1 Li at 1.91 Å, 5 Cs at 2.84–3.15 Å
F ×2 at 0.0000 0.0000 0.3893; neighbours 4 Li at 2.04–2.09 Å, 2 Cs at 3.11 Å
F ×2 at 0.5000 0.5000 0.0126; neighbours 3 Li at 1.77–2.02 Å, 2 Cs at 2.93 Å
Volume 158.6 Å³ per formula unit, formation energy -2.978 eV/atom

---

### CuN
Space group Pm-3m (No. 221), 2 atoms in the conventional cell
Cell: a = 2.599 Å
Cu ×1 at 0.5000 0.5000 0.5000; neighbours 8 N at 2.25 Å
N ×1 at 0.0000 0.0000 0.0000; neighbours 8 Cu at 2.25 Å
Volume 17.6 Å³ per formula unit, formation energy 1.506 eV/atom

---

### NaMg6SiO8
Space group Amm2 (No. 38), 32 atoms in the conventional cell
Cell: a = 8.229 Å, b = 6.177 Å, c = 6.082 Å
Na ×2 at 0.0000 0.5000 0.4960; neighbours 6 O at 2.17–2.30 Å
Mg ×2 at 0.5000 0.5000 0.9841; neighbours 6 O at 2.02–2.29 Å
Mg ×2 at 0.0000 0.5000 0.9971; neighbours 6 O at 2.10–2.17 Å
Mg ×8 at 0.2426 0.2488 0.2466; neighbours 6 O at 2.00–2.20 Å
Si ×2 at 0.5000 0.5000 0.4684; neighbours 4 O at 1.69–1.82 Å
O ×4 at 0.2798 0.5000 0.4981; neighbours 1 Si at 1.82 Å, 4 Mg at 2.18–2.20 Å, 1 Na at 2.30 Å
O ×4 at 0.2553 0.5000 0.9966; neighbours 6 Mg at 2.02–2.17 Å
O ×4 at 0.5000 0.7883 0.7929; neighbours 1 Si at 1.69 Å, 4 Mg at 2.13–2.29 Å
O ×4 at 0.0000 0.2496 0.2464; neighbours 4 Mg at 2.00–2.17 Å, 2 Na at 2.17 Å
Volume 154.6 Å³ per formula unit, formation energy -2.752 eV/atom

---

### MgNi2Mn2O6
Space group P-1 (No. 2), 11 atoms in the conventional cell
Cell: a = 4.953 Å, b = 5.034 Å, c = 5.509 Å, α = 87.62 °, β = 65.27 °, γ = 62.59 °
Mg ×1 at 0.0000 0.0000 0.0000; neighbours 6 O at 2.02–2.05 Å
Mn ×2 at 0.6415 0.1882 0.5210; neighbours 6 O at 1.88–2.49 Å
Ni ×2 at 0.2947 0.3582 0.0679; neighbours 6 O at 2.00–2.37 Å
O ×2 at 0.1695 0.6062 0.7546; neighbours 2 Mn at 1.96–2.17 Å, 2 Ni at 2.01–2.22 Å, 1 Mg at 2.05 Å
O ×2 at 0.4650 0.9487 0.7425; neighbours 2 Mn at 1.91–1.98 Å, 2 Ni at 2.03–2.37 Å, 1 Mg at 2.03 Å
O ×2 at 0.7873 0.2496 0.7684; neighbours 2 Mn at 1.88–2.49 Å, 2 Ni at 2.00–2.11 Å, 1 Mg at 2.02 Å
Volume 108.8 Å³ per formula unit, formation energy -1.854 eV/atom

# Relaxed crystal structure (±1.2 kcal/mol per atom)

Zr5Sb3
Space group Pnma (No. 62), 32 atoms in the conventional cell
Cell: a = 10.737 Å, b = 8.801 Å, c = 7.513 Å
Zr ×4 at 0.5038 0.7500 0.4742; neighbours 5 Sb at 2.90–2.97 Å, 8 Zr at 3.06–3.53 Å
Zr ×4 at 0.2340 0.7500 0.3175; neighbours 6 Sb at 2.86–3.11 Å, 10 Zr at 3.13–4.10 Å
Zr ×4 at 0.7117 0.2500 0.1701; neighbours 5 Sb at 2.81–3.11 Å, 10 Zr at 3.20–4.20 Å
Zr ×8 at 0.4448 0.4455 0.1978; neighbours 5 Sb at 2.82–3.11 Å, 10 Zr at 3.06–4.20 Å
Sb ×4 at 0.4759 0.7500 0.0900; neighbours 8 Zr at 2.81–3.11 Å
Sb ×8 at 0.1779 0.0082 0.0649; neighbours 9 Zr at 2.94–3.11 Å
Volume 177.5 Å³ per formula unit, formation energy -154 kcal/mol